# Mixtures of solids and their lowest-energy products at 0 K (calculated, machine-learned potential)

CoF3 + 3 K -> Co + 3 KF   -9.50 ± 0.14 eV
Pr2Te3 + 2 Sc -> 2 PrTe + Sc2Te   -0.94 ± 0.3 eV
ZrCl4 + SbCl3: no products of lower energy found